# Crystal structures (computed, ±0.05 eV/atom)

La2EuO4
Space group Fd-3m (No. 227), 56 atoms in the conventional cell, origin choice 2
Cell: a = 10.260 Å
La ×16 at 0.0000 0.5000 0.5000
Eu ×8 at 0.6250 0.1250 0.1250
O ×32 at 0.7367 0.5133 0.0133
Volume 135.0 Å³ per formula unit, formation energy -3.449 eV/atom

---

CaMo4O9
Space group P4/n (No. 85), 28 atoms in the conventional cell, origin choice 2
Cell: a = 8.459 Å, c = 5.120 Å
Ca ×2 at 0.2500 0.2500 0.7971
Mo ×8 at 0.9645 0.1614 0.3360
O ×2 at 0.7500 0.2500 0.5000
O ×8 at 0.8208 0.4984 0.9906
O ×8 at 0.4592 0.1399 0.5325
Volume 183.2 Å³ per formula unit, formation energy -1.871 eV/atom

---

Ba3Cr2N4
Space group Pnna (No. 52), 36 atoms in the conventional cell
Cell: a = 6.108 Å, b = 10.124 Å, c = 10.002 Å
Ba ×8 at 0.6214 0.1577 0.4166
Ba ×4 at 0.7500 0.5000 0.4049
Cr ×4 at 0.7500 0.5000 0.7362
Cr ×4 at 0.6642 0.2500 0.7500
N ×8 at 0.8510 0.3546 0.6373
N ×8 at 0.5340 0.4092 0.8298
Volume 154.6 Å³ per formula unit, formation energy -0.701 eV/atom

---

MgCrO3
Space group Pnma (No. 62), 20 atoms in the conventional cell
Cell: a = 5.175 Å, b = 7.206 Å, c = 4.924 Å
Mg ×4 at 0.5635 0.7500 0.4884
Cr ×4 at 0.5000 0.5000 0.0000
O ×4 at 0.0546 0.2500 0.3762
O ×8 at 0.8175 0.9367 0.1889
Volume 45.9 Å³ per formula unit, formation energy -2.396 eV/atom

---

MnSn2
Space group I4/mcm (No. 140), 12 atoms in the conventional cell
Cell: a = 6.633 Å, c = 5.401 Å
Mn ×4 at 0.5000 0.5000 0.2500
Sn ×8 at 0.1616 0.6616 0.0000
Volume 59.4 Å³ per formula unit, formation energy -0.056 eV/atom

---

Li2CrV3O8
Space group P1 (No. 1), 14 atoms in the conventional cell
Cell: a = 5.759 Å, b = 5.775 Å, c = 5.803 Å, α = 60.22 °, β = 62.21 °, γ = 62.56 °
Li ×1 at 0.5064 0.4733 0.9601
Li ×1 at 0.5083 0.9722 0.4780
V ×1 at 0.9710 0.5163 0.0220
V ×1 at 0.9847 0.0102 0.5098
V ×1 at 0.0330 0.4979 0.5044
Cr ×1 at 0.0067 0.0069 0.9946
O ×1 at 0.2195 0.2740 0.2684
O ×1 at 0.2075 0.2812 0.7824
O ×1 at 0.2116 0.7696 0.7687
O ×1 at 0.7998 0.2521 0.7256
O ×1 at 0.2039 0.7616 0.2746
O ×1 at 0.7792 0.2329 0.2337
O ×1 at 0.7916 0.7287 0.2335
O ×1 at 0.7768 0.7231 0.7443
Volume 141.4 Å³ per formula unit, formation energy -2.407 eV/atom